Crystal structures of MgPbVO3 (computed, machine-learned potential, ±0.9 kcal/mol)

A) Cm, 77.3 Å³ per formula unit, energy above the lowest 6.7 kcal/mol
   Mg: 5 O at 2.01–2.07 Å
   V: 5 O at 1.97–2.08 Å
   Pb: 4 O at 2.53–2.91 Å
   O: 1 V at 1.97 Å, 1 Mg at 2.05 Å, 4 Pb at 2.53–2.91 Å
   O: 2 Mg at 2.01 Å, 2 V at 2.02–2.08 Å
   O: 2 V at 1.99 Å, 2 Mg at 2.05–2.07 Å

B) Cm, 104.4 Å³ per formula unit, energy above the lowest 0.0 kcal/mol
   Mg: 4 O at 1.97 Å
   V: 5 O at 1.63–1.97 Å
   Pb: 1 O at 2.33 Å
   O: 1 V at 1.63 Å, 1 Pb at 2.33 Å
   O: 2 Mg at 1.97 Å, 2 V at 1.97 Å

C) Pmm2, 92.5 Å³ per formula unit, energy above the lowest 30.5 kcal/mol
   Mg: 3 O at 1.97–1.99 Å
   V: 5 O at 1.86–1.99 Å
   Pb: 4 O at 2.32–2.74 Å
   O: 1 V at 1.86 Å, 2 Mg at 1.99 Å
   O: 1 Mg at 1.97 Å, 2 V at 1.99 Å, 2 Pb at 2.74 Å
   O: 2 V at 1.97 Å, 2 Pb at 2.32 Å

---

Relaxed crystal structures (±3 kJ/mol per atom)

PbWO4
Space group P2_1/c (No. 14), 48 atoms in the conventional cell
Cell: a = 7.342 Å, b = 7.039 Å, c = 14.566 Å, β = 119.38 °
Pb ×4 at 0.0075 0.8050 0.3517
Pb ×4 at 0.4752 0.5658 0.3494
W ×4 at 0.0038 0.3382 0.4158
W ×4 at 0.5666 0.0506 0.4138
O ×4 at 0.1680 0.4900 0.3869
O ×4 at 0.6027 0.9165 0.3191
O ×4 at 0.4127 0.8620 0.4423
O ×4 at 0.8300 0.2534 0.2861
O ×4 at 0.7902 0.2232 0.4599
O ×4 at 0.3620 0.2000 0.3299
O ×4 at 0.1682 0.1317 0.4706
O ×4 at 0.8588 0.5772 0.4206
Volume 82.0 Å³ per formula unit, formation energy -1127 kJ/mol

PbWO2
Space group P1 (No. 1), 16 atoms in the conventional cell
Cell: a = 5.489 Å, b = 5.784 Å, c = 9.449 Å, α = 87.04 °, β = 75.28 °, γ = 81.25 °
Pb ×1 at 0.6664 0.4704 0.6604
Pb ×1 at 0.6077 0.0127 0.5169
Pb ×1 at 0.1536 0.7284 0.5412
Pb ×1 at 0.5835 0.5244 0.2590
W ×1 at 0.0883 0.2731 0.9016
W ×1 at 0.0746 0.8002 0.8798
W ×1 at 0.7166 0.0404 0.0829
W ×1 at 0.1732 0.0353 0.1231
O ×1 at 0.8012 0.0921 0.8654
O ×1 at 0.2820 0.0371 0.7680
O ×1 at 0.3754 0.2316 0.1908
O ×1 at 0.3257 0.4992 0.8769
O ×1 at 0.4780 0.8094 0.0846
O ×1 at 0.8573 0.5592 0.8862
O ×1 at 0.9832 0.7626 0.1054
O ×1 at 0.8335 0.1238 0.2577
Volume 71.7 Å³ per formula unit, formation energy -405 kJ/mol

---

Crystal structures of MgPb2W2O8 (±8 kJ/mol)

A) P1, 201.0 Å³ per formula unit, relative energy 0.0 kJ/mol
   Mg: 4 O at 1.93–2.05 Å
   Pb: 4 O at 2.18–2.80 Å
   W: 6 O at 1.76–2.20 Å, 1 W at 2.63 Å
   O: 1 to 2 W at 1.76–2.20 Å, 0 to 1 Mg at 1.93–2.05 Å, 0 to 2 Pb at 2.18–2.80 Å
B) P1, 208.6 Å³ per formula unit, relative energy 73.3 kJ/mol
   Mg: 4 O at 1.92–1.98 Å
   Pb: 6 O at 2.23–2.96 Å
   W: 6 O at 1.80–2.23 Å
   O: 1 to 2 W at 1.80–2.23 Å, 1 to 2 Pb at 2.23–2.96 Å, 0 to 1 Mg at 1.92–1.98 Å

---

Crystal structures of PbWO2 (±0.6 kcal/mol)

1) P1, 71.7 Å³ per formula unit, relative energy 2.3 kcal/mol; a = 5.489 Å, b = 5.784 Å, c = 9.449 Å, α = 87.0 °, β = 75.3 °, γ = 81.2 °
   Pb: 0 to 4 O at 2.38–2.98 Å
   W: 4 to 5 O at 1.91–2.12 Å, 2 to 3 W at 2.55–2.78 Å
   O: 2 to 3 W at 1.91–2.12 Å, 1 to 2 Pb at 2.38–2.98 Å

2) Amm2, 71.1 Å³ per formula unit, relative energy 0.0 kcal/mol; a = 5.961 Å, b = 6.439 Å, c = 14.824 Å
   Pb: 0 to 4 O at 2.30–2.59 Å
   W: 4 O at 1.79–2.12 Å, 2 W at 2.68 Å
   O: 1 to 3 W at 1.79–2.12 Å, 1 Pb at 2.30–2.59 Å

---

Crystal structures of PbWO4 (±7 meV/atom)

a) I4_1/a, 88.3 Å³ per formula unit, energy above the lowest 9 meV/atom
   Pb: 8 O at 2.59–2.62 Å
   W: 4 O at 1.79 Å
   O: 1 W at 1.79 Å, 2 Pb at 2.59–2.62 Å
b) P2_1/c, 88.8 Å³ per formula unit, energy above the lowest 17 meV/atom
   Pb: 6 O at 2.36–2.84 Å
   W: 6 O at 1.79–2.17 Å
   O: 1 to 2 W at 1.79–2.17 Å, 1 to 2 Pb at 2.36–2.84 Å
c) P2_1/c, 88.7 Å³ per formula unit, energy above the lowest 0 meV/atom
   Pb: 7 O at 2.31–2.96 Å
   W: 6 O at 1.77–2.20 Å
   O: 1 to 2 W at 1.77–2.20 Å, 1 to 2 Pb at 2.31–2.96 Å
d) P2_1/c, 82.0 Å³ per formula unit, energy above the lowest 13 meV/atom
   Pb: 7 to 8 O at 2.40–2.88 Å
   W: 6 O at 1.75–2.25 Å
   O: 1 to 2 W at 1.75–2.25 Å, 1 to 3 Pb at 2.40–2.88 Å

---

Crystal structures of Sr2Cu3Pb2YO8 (±10 kJ/mol)

A) Pmna, 226.4 Å³ per formula unit, energy above the lowest 5.2 kJ/mol; a = 5.341 Å, b = 15.656 Å, c = 5.414 Å
   Sr: 9 O at 2.59–2.79 Å
   Y: 8 O at 2.38–2.39 Å
   Cu: 2 to 5 O at 1.87–2.29 Å
   Pb: 4 O at 2.13–2.69 Å
   O: 0 to 3 Pb at 2.13–2.69 Å, 1 to 2 Cu at 1.87–2.29 Å, 1 to 4 Sr at 2.59–2.79 Å, 0 to 2 Y at 2.38–2.39 Å
B) P222_1, 226.5 Å³ per formula unit, energy above the lowest 5.2 kJ/mol; a = 5.343 Å, b = 15.657 Å, c = 5.414 Å
   Sr: 9 O at 2.59–2.79 Å
   Y: 8 O at 2.38–2.39 Å
   Cu: 2 to 5 O at 1.87–2.29 Å
   Pb: 4 O at 2.13–2.78 Å
   O: 0 to 3 Pb at 2.13–2.78 Å, 1 to 2 Cu at 1.87–2.29 Å, 1 to 4 Sr at 2.59–2.79 Å, 0 to 2 Y at 2.38–2.39 Å
C) P2_1/c, 226.7 Å³ per formula unit, energy above the lowest 0.0 kJ/mol; a = 15.628 Å, b = 5.408 Å, c = 5.366 Å, β = 90.4 °
   Sr: 9 O at 2.62–2.79 Å
   Y: 8 O at 2.38–2.40 Å
   Cu: 2 to 5 O at 1.87–2.28 Å
   Pb: 4 O at 2.14–3.05 Å
   O: 0 to 3 Pb at 2.14–3.05 Å, 1 to 2 Cu at 1.87–2.28 Å, 1 to 4 Sr at 2.62–2.79 Å, 0 to 2 Y at 2.38–2.40 Å
D) P2/m, 226.0 Å³ per formula unit, energy above the lowest 13.9 kJ/mol; a = 3.816 Å, b = 3.788 Å, c = 15.639 Å, β = 90.8 °
   Sr: 9 O at 2.57–2.77 Å
   Y: 8 O at 2.38 Å
   Cu: 2 to 5 O at 1.87–2.29 Å
   Pb: 5 O at 2.13–2.98 Å
   O: 0 to 4 Pb at 2.13–2.98 Å, 1 to 2 Cu at 1.87–2.29 Å, 1 to 4 Sr at 2.57–2.77 Å, 0 to 2 Y at 2.38 Å
E) Pmc2_1, 227.5 Å³ per formula unit, energy above the lowest 9.2 kJ/mol; a = 15.732 Å, b = 5.399 Å, c = 5.356 Å
   Sr: 9 O at 2.60–2.78 Å
   Y: 8 O at 2.38 Å
   Cu: 2 to 5 O at 1.87–2.29 Å
   Pb: 4 O at 2.13–2.97 Å
   O: 1 to 2 Cu at 1.87–2.29 Å, 0 to 2 Y at 2.38 Å, 1 to 4 Sr at 2.60–2.78 Å, 0 to 3 Pb at 2.13–2.97 Å

---

Crystal structures of Sr4CaCu6Pb4YO16 (±20 kJ/mol)

a) I4/mmm, 447.2 Å³ per formula unit, energy above the lowest 33.5 kJ/mol
   Sr: 9 O at 2.56–2.73 Å
   Ca: 8 O at 2.43 Å
   Y: 8 O at 2.38 Å
   Cu: 2 to 5 O at 1.85–2.31 Å
   Pb: 5 O at 2.12–2.67 Å
   O: 0 to 4 Pb at 2.12–2.67 Å, 1 to 2 Cu at 1.85–2.31 Å, 1 to 4 Sr at 2.56–2.73 Å, 0 to 1 Y at 2.38 Å, 0 to 1 Ca at 2.43 Å

b) C2/m, 450.5 Å³ per formula unit, energy above the lowest 0.0 kJ/mol
   Sr: 9 O at 2.61–2.75 Å
   Ca: 8 O at 2.43–2.45 Å
   Y: 8 O at 2.38 Å
   Cu: 2 to 5 O at 1.86–2.29 Å
   Pb: 5 O at 2.13–3.03 Å
   O: 1 to 2 Cu at 1.86–2.29 Å, 0 to 1 Y at 2.38 Å, 0 to 1 Ca at 2.43–2.45 Å, 1 to 4 Sr at 2.61–2.75 Å, 0 to 4 Pb at 2.13–3.03 Å

---

Relaxed crystal structures (±1.2 kcal/mol per atom)

### Pb2YVO6
Space group Fm-3m (No. 225), 40 atoms in the conventional cell
Cell: a = 8.107 Å
Y ×4 at 0.0000 0.5000 0.5000; neighbours 6 O at 2.19 Å
V ×4 at 0.5000 0.0000 0.0000; neighbours 6 O at 1.87 Å
Pb ×8 at 0.2500 0.7500 0.7500; neighbours 12 O at 2.87 Å
O ×24 at 0.2699 0.0000 0.0000; neighbours 1 V at 1.87 Å, 1 Y at 2.19 Å, 4 Pb at 2.87 Å
Volume 133.2 Å³ per formula unit, formation energy -504 kcal/mol
Same arrangement of atoms: K2AuAsF6, Na2AgGaBr6, Sr2InSbO6, Cs2RbAuBr6

### Y3Fe4Al2
Space group P-1 (No. 2), 18 atoms in the conventional cell
Cell: a = 5.286 Å, b = 5.302 Å, c = 12.904 Å, α = 89.87 °, β = 89.56 °, γ = 60.73 °
Y ×2 at 0.3371 0.8391 0.7105; neighbours 8 Fe at 3.03–3.18 Å, 4 Al at 3.08–3.14 Å, 4 Y at 3.20–3.28 Å
Y ×2 at 0.9966 0.5073 0.3705; neighbours 7 Fe at 3.03–3.20 Å, 5 Al at 3.08–3.16 Å, 4 Y at 3.20–3.34 Å
Y ×2 at 0.6630 0.1744 0.0394; neighbours 9 Fe at 3.04–3.16 Å, 3 Al at 3.07–3.10 Å, 4 Y at 3.18–3.26 Å
Al ×1 at 0.5000 0.5000 0.5000; neighbours 4 Fe at 2.65–2.68 Å, 2 Al at 2.68 Å, 6 Y at 3.12–3.14 Å
Al ×2 at 0.1637 0.1673 0.1652; neighbours 6 Fe at 2.63–2.68 Å, 6 Y at 3.07–3.10 Å
Al ×1 at 0.0000 0.0000 0.5000; neighbours 4 Fe at 2.64–2.71 Å, 2 Al at 2.68 Å, 6 Y at 3.11–3.16 Å
Fe ×2 at 0.6652 0.6672 0.1662; neighbours 4 Fe at 2.56–2.65 Å, 2 Al at 2.67 Å, 6 Y at 3.06–3.14 Å
Fe ×2 at 0.3425 0.8259 0.3281; neighbours 3 Fe at 2.56–2.69 Å, 3 Al at 2.63–2.71 Å, 6 Y at 3.03–3.20 Å
Fe ×1 at 0.0000 0.5000 0.0000; neighbours 4 Fe at 2.63 Å, 2 Al at 2.63 Å, 6 Y at 3.07–3.16 Å
Fe ×1 at 0.5000 0.0000 0.5000; neighbours 4 Al at 2.64 Å, 2 Fe at 2.69 Å, 6 Y at 3.09–3.19 Å
Fe ×2 at 0.1642 0.6670 0.1659; neighbours 4 Fe at 2.61–2.65 Å, 2 Al at 2.65 Å, 6 Y at 3.03–3.16 Å
Volume 157.7 Å³ per formula unit, formation energy -45 kcal/mol

### Li2CuH8P3O13
Space group P-1 (No. 2), 54 atoms in the conventional cell
Cell: a = 7.098 Å, b = 8.762 Å, c = 9.846 Å, α = 94.29 °, β = 108.81 °, γ = 106.26 °
Li ×2 at 0.2529 0.6598 0.9574; neighbours 5 O at 1.96–2.48 Å
Li ×2 at 0.5255 0.9441 0.8730; neighbours 5 O at 1.99–2.17 Å
Cu ×2 at 0.5920 0.7614 0.6038; neighbours 4 O at 2.02–2.22 Å
P ×2 at 0.0826 0.9820 0.8249; neighbours 4 O at 1.47–1.62 Å
P ×2 at 0.2875 0.3082 0.9654; neighbours 4 O at 1.48–1.61 Å
P ×2 at 0.1932 0.2228 0.6536; neighbours 4 O at 1.48–1.61 Å
H ×2 at 0.0552 0.4718 0.6912; neighbours 1 O at 0.97 Å
H ×2 at 0.2444 0.8119 0.5708; neighbours 1 O at 0.98 Å
H ×2 at 0.2738 0.7123 0.6902; neighbours 1 O at 0.98 Å
H ×2 at 0.0638 0.4121 0.2923; neighbours 1 O at 0.97 Å
H ×2 at 0.2035 0.8268 0.1721; neighbours 1 O at 0.97 Å
H ×2 at 0.4134 0.8022 0.2625; neighbours 1 O at 0.97 Å
H ×2 at 0.3175 0.4526 0.2178; neighbours 1 O at 0.98 Å
H ×2 at 0.5481 0.4357 0.6339; neighbours 1 O at 0.97 Å
O ×2 at 0.2660 0.9367 0.9124; neighbours 1 P at 1.49 Å, 3 Li at 1.99–2.48 Å
O ×2 at 0.0772 0.5792 0.7411; neighbours 2 H at 0.97 Å, 1 Li at 2.04 Å
O ×2 at 0.9946 0.7295 0.4149; neighbours 1 P at 1.48 Å
O ×2 at 0.0837 0.1483 0.9092; neighbours 2 P at 1.61 Å
O ×2 at 0.3544 0.8010 0.6558; neighbours 2 H at 0.98 Å, 1 Cu at 2.02 Å, 1 Li at 2.17 Å
O ×2 at 0.3217 0.3306 0.8138; neighbours 2 P at 1.61 Å
O ×2 at 0.1265 0.0427 0.6845; neighbours 2 P at 1.60 Å
O ×2 at 0.5292 0.7293 0.9374; neighbours 1 P at 1.48 Å, 2 Li at 1.96–2.03 Å
O ×2 at 0.3383 0.8263 0.1696; neighbours 2 H at 0.97 Å, 2 Li at 2.11–2.26 Å
O ×2 at 0.2271 0.4432 0.0177; neighbours 1 P at 1.48 Å, 1 Li at 2.01 Å
O ×2 at 0.3556 0.2341 0.5857; neighbours 1 P at 1.49 Å, 1 Cu at 2.02 Å
O ×2 at 0.1312 0.1315 0.2175; neighbours 1 P at 1.47 Å, 1 Cu at 2.08 Å
O ×2 at 0.3464 0.4593 0.3222; neighbours 2 H at 0.97 Å, 1 Cu at 2.22 Å
Volume 273.6 Å³ per formula unit, formation energy -1104 kcal/mol

### NaPH6
Space group Fm-3m (No. 225), 32 atoms in the conventional cell
Cell: a = 7.323 Å
Na ×4 at 0.0000 0.0000 0.5000; neighbours 6 H at 2.19 Å
P ×4 at 0.0000 0.5000 0.5000; neighbours 6 H at 1.47 Å
H ×24 at 0.0000 0.2991 0.5000; neighbours 1 P at 1.47 Å, 1 Na at 2.19 Å
Volume 98.2 Å³ per formula unit, formation energy 23 kcal/mol
Same arrangement of atoms: NaPF6, AgPF6, NaAsF6